# Crystal structures (computed, ±1.2 kcal/mol per atom)

Cs2YbH4
Space group I4/mmm (No. 139), 14 atoms in the conventional cell
Cell: a = 4.553 Å, c = 15.322 Å
Cs ×4 at 0.5000 0.5000 0.8512
Yb ×2 at 0.0000 0.0000 0.0000
H ×4 at 0.5000 0.5000 0.6497
H ×4 at 0.5000 0.0000 0.5000
Volume 158.8 Å³ per formula unit, formation energy -65 kcal/mol
Same arrangement of atoms: Cs2CuF4, Ca2GeO4, Cs2CrCl4, Ca2SiO4

LiMnPO4
Space group Pnma (No. 62), 28 atoms in the conventional cell
Cell: a = 10.387 Å, b = 6.065 Å, c = 4.706 Å
Li ×4 at 0.0000 0.0000 0.0000
Mn ×4 at 0.2804 0.2500 0.9714
P ×4 at 0.9088 0.7500 0.5909
O ×4 at 0.9049 0.7500 0.2682
O ×4 at 0.5460 0.7500 0.7864
O ×8 at 0.8392 0.9515 0.7242
Volume 74.1 Å³ per formula unit, formation energy -418 kcal/mol

SmH18I3O9
Space group Pmmn (No. 59), 62 atoms in the conventional cell, origin choice 2
Cell: a = 7.975 Å, b = 11.437 Å, c = 8.930 Å
Sm ×2 at 0.2500 0.7500 0.6631
H ×8 at 0.9665 0.8544 0.4798
H ×8 at 0.9628 0.9238 0.6284
H ×4 at 0.2500 0.6819 0.3206
H ×8 at 0.5293 0.6825 0.8831
H ×4 at 0.2500 0.9491 0.9035
H ×4 at 0.2500 0.0177 0.7550
I ×4 at 0.7500 0.9891 0.8280
I ×2 at 0.2500 0.2500 0.6973
O ×8 at 0.0371 0.8813 0.5615
O ×2 at 0.2500 0.7500 0.3855
O ×4 at 0.4578 0.7500 0.8675
O ×4 at 0.2500 0.9391 0.7954
Volume 407.2 Å³ per formula unit, formation energy -876 kcal/mol

Na5As2O18
Space group Pc (No. 7), 50 atoms in the conventional cell
Cell: a = 8.428 Å, b = 6.476 Å, c = 14.010 Å, β = 94.87 °
Na ×2 at 0.4533 0.9561 0.9269
Na ×2 at 0.4657 0.0490 0.1992
Na ×2 at 0.8153 0.1007 0.7205
Na ×2 at 0.1406 0.6384 0.0566
Na ×2 at 0.8348 0.4009 0.8918
As ×2 at 0.8569 0.3418 0.1509
As ×2 at 0.1294 0.6892 0.7953
O ×2 at 0.5321 0.5114 0.0250
O ×2 at 0.4139 0.4136 0.0366
O ×2 at 0.7642 0.8152 0.9836
O ×2 at 0.8734 0.8874 0.0336
O ×2 at 0.3575 0.8661 0.0692
O ×2 at 0.6461 0.1040 0.8376
O ×2 at 0.9939 0.1724 0.2160
O ×2 at 0.0565 0.8661 0.3867
O ×2 at 0.1824 0.1878 0.9252
O ×2 at 0.5731 0.4387 0.3289
O ×2 at 0.5030 0.5191 0.2401
O ×2 at 0.4395 0.4228 0.8283
O ×2 at 0.6908 0.2085 0.1537
O ×2 at 0.2960 0.8210 0.7998
O ×2 at 0.8712 0.5537 0.2241
O ×2 at 0.1378 0.4636 0.7275
O ×2 at 0.9213 0.3966 0.0466
O ×2 at 0.0511 0.6441 0.8965
Volume 380.9 Å³ per formula unit, formation energy -437 kcal/mol

ZnTi2O4
Space group Cmcm (No. 63), 28 atoms in the conventional cell
Cell: a = 2.876 Å, b = 9.571 Å, c = 9.959 Å
Ti ×8 at 0.0000 0.3726 0.4300
Zn ×4 at 0.5000 0.6189 0.2500
O ×8 at 0.0000 0.7248 0.1146
O ×4 at 0.5000 0.5000 0.0000
O ×4 at 0.0000 0.5363 0.7500
Volume 68.5 Å³ per formula unit, formation energy -436 kcal/mol

PrOs2Si2
Space group I4/mmm (No. 139), 10 atoms in the conventional cell
Cell: a = 4.176 Å, c = 9.818 Å
Pr ×2 at 0.5000 0.5000 0.5000
Si ×4 at 0.5000 0.5000 0.1312
Os ×4 at 0.0000 0.5000 0.2500
Volume 85.6 Å³ per formula unit, formation energy -80 kcal/mol
Same arrangement of atoms: SmCu2Ge2, SrPd2Ge2, HoRu2Ge2, ThCu2Si2

NbO
Space group R-3m (No. 166), 6 atoms in the conventional cell
Cell: a = 2.810 Å, c = 9.420 Å
Nb ×3 at 0.6667 0.3333 0.3333
O ×3 at 0.3333 0.6667 0.1667
Volume 21.5 Å³ per formula unit, formation energy -82 kcal/mol

KCuUS3
Space group Cmcm (No. 63), 24 atoms in the conventional cell
Cell: a = 3.971 Å, b = 13.746 Å, c = 10.265 Å
K ×4 at 0.5000 0.2560 0.2500
U ×4 at 0.5000 0.0000 0.5000
Cu ×4 at 0.5000 0.4667 0.7500
S ×8 at 0.5000 0.3739 0.5616
S ×4 at 0.5000 0.0643 0.7500
Volume 140.1 Å³ per formula unit, formation energy -208 kcal/mol


# Crystal structures (±0.07 eV/atom)

CuInW2O8
Space group C2/c (No. 15), 48 atoms in the conventional cell
Cell: a = 9.610 Å, b = 11.616 Å, c = 4.962 Å, β = 91.02 °
In ×4 at 0.0000 0.1618 0.2500; neighbours 6 O at 2.10–2.21 Å
Cu ×4 at 0.0000 0.6498 0.2500; neighbours 6 O at 2.07–2.42 Å
W ×8 at 0.7562 0.5894 0.7521; neighbours 6 O at 1.79–2.17 Å
O ×8 at 0.8729 0.8180 0.3973; neighbours 1 W at 1.79 Å, 1 In at 2.13 Å, 1 Cu at 2.42 Å
O ×8 at 0.8555 0.4514 0.9460; neighbours 2 W at 1.87–2.09 Å, 1 Cu at 2.07 Å
O ×8 at 0.8775 0.6898 0.8950; neighbours 1 W at 1.79 Å, 1 Cu at 2.15 Å, 1 In at 2.21 Å
O ×8 at 0.3558 0.5529 0.4356; neighbours 2 W at 1.95–2.17 Å, 1 In at 2.10 Å
Volume 138.5 Å³ per formula unit, formation energy -1.970 eV/atom

YbPaPt2
Space group Fm-3m (No. 225), 16 atoms in the conventional cell
Cell: a = 6.929 Å
Yb ×4 at 0.0000 0.5000 0.5000; neighbours 8 Pt at 3.00 Å, 6 Pa at 3.46 Å
Pa ×4 at 0.5000 0.5000 0.5000; neighbours 8 Pt at 3.00 Å, 6 Yb at 3.46 Å, 12 Pa at 4.90 Å
Pt ×8 at 0.7500 0.2500 0.7500; neighbours 4 Yb at 3.00 Å, 4 Pa at 3.00 Å
Volume 83.2 Å³ per formula unit, formation energy -0.849 eV/atom

LaSmCr2O6
Space group Pmc2_1 (No. 26), 20 atoms in the conventional cell
Cell: a = 7.692 Å, b = 5.413 Å, c = 5.498 Å
La ×2 at 0.0000 0.2414 0.4608; neighbours 12 O at 2.39–3.35 Å
Sm ×2 at 0.5000 0.2595 0.5503; neighbours 10 O at 2.32–3.21 Å
Cr ×4 at 0.2543 0.7512 0.5006; neighbours 6 O at 1.95–2.00 Å
O ×4 at 0.2992 0.5417 0.7915; neighbours 2 Cr at 1.99 Å, 2 Sm at 2.36–2.55 Å, 2 La at 2.75–3.35 Å
O ×4 at 0.7852 0.9571 0.2084; neighbours 2 Cr at 1.97 Å, 2 La at 2.40–2.65 Å, 1 Sm at 2.63 Å
O ×2 at 0.5000 0.1616 0.9751; neighbours 2 Cr at 1.95 Å, 4 Sm at 2.32–3.21 Å
O ×2 at 0.0000 0.3208 0.0129; neighbours 2 Cr at 2.00 Å, 4 La at 2.39–3.07 Å
Volume 114.5 Å³ per formula unit, formation energy -3.156 eV/atom